Crystal structures (calculated, ±1.2 kcal/mol per atom)

Cs2U2O7
Space group C2/m (No. 12), 22 atoms in the conventional cell
Cell: a = 14.502 Å, b = 4.314 Å, c = 7.441 Å, β = 113.72 °
Cs ×4 at 0.3989 0.0000 0.5865; neighbours 11 O at 2.92–3.99 Å
U ×4 at 0.1473 0.0000 0.9916; neighbours 6 O at 1.85–2.32 Å
O ×4 at 0.2997 0.5000 0.7372; neighbours 1 U at 1.85 Å, 3 Cs at 2.92–3.05 Å
O ×4 at 0.3101 0.0000 0.0050; neighbours 3 U at 2.24–2.32 Å, 2 Cs at 3.82–3.99 Å
O ×4 at 0.0885 0.0000 0.7201; neighbours 1 U at 1.85 Å, 4 Cs at 3.20–3.32 Å
O ×2 at 0.0000 0.0000 0.0000; neighbours 2 U at 2.16 Å, 4 Cs at 3.56 Å
Volume 213.1 Å³ per formula unit, formation energy -777 kcal/mol

---

Lu2OsAl
Space group Fm-3m (No. 225), 16 atoms in the conventional cell
Cell: a = 6.793 Å
Lu ×8 at 0.7500 0.7500 0.7500; neighbours 4 Os at 2.94 Å, 4 Al at 2.94 Å, 6 Lu at 3.40 Å
Al ×4 at 0.0000 0.5000 0.5000; neighbours 8 Lu at 2.94 Å
Os ×4 at 0.0000 0.0000 0.5000; neighbours 8 Lu at 2.94 Å
Volume 78.4 Å³ per formula unit, formation energy -32 kcal/mol
Same arrangement of atoms: K2HgTe, Sc2AuZn, Ho2IrZn, Sr2HgPb

---

FeSO10
Space group P-1 (No. 2), 72 atoms in the conventional cell
Cell: a = 7.326 Å, b = 12.587 Å, c = 12.591 Å, α = 116.26 °, β = 101.20 °, γ = 101.12 °
Fe ×2 at 0.0758 0.6752 0.1513; neighbours 5 O at 1.63–2.11 Å
Fe ×2 at 0.9237 0.8487 0.5240; neighbours 5 O at 1.63–2.11 Å
Fe ×2 at 0.4002 0.4760 0.3245; neighbours 5 O at 1.63–2.11 Å
S ×2 at 0.9607 0.4176 0.1331; neighbours 4 O at 1.42–1.52 Å
S ×2 at 0.8286 0.8673 0.2847; neighbours 4 O at 1.42–1.52 Å
S ×2 at 0.5423 0.7152 0.5817; neighbours 4 O at 1.42–1.52 Å
O ×2 at 0.1242 0.4476 0.2411; neighbours 1 S at 1.47 Å, 1 Fe at 1.97 Å
O ×2 at 0.8838 0.7590 0.2069; neighbours 1 S at 1.47 Å, 1 Fe at 1.97 Å
O ×2 at 0.6755 0.7931 0.5514; neighbours 1 S at 1.47 Å, 1 Fe at 1.97 Å
O ×2 at 0.7839 0.3343 0.1169; neighbours 1 S at 1.42 Å
O ×2 at 0.6684 0.8840 0.2174; neighbours 1 S at 1.42 Å
O ×2 at 0.4488 0.7824 0.6652; neighbours 1 S at 1.42 Å
O ×2 at 0.0304 0.3695 0.0215; neighbours 1 S at 1.50 Å, 1 Fe at 1.93 Å
O ×2 at 0.0100 0.9786 0.3481; neighbours 1 S at 1.50 Å, 1 Fe at 1.93 Å
O ×2 at 0.6604 0.6518 0.6301; neighbours 1 S at 1.50 Å, 1 Fe at 1.93 Å
O ×2 at 0.9241 0.5391 0.1549; neighbours 1 S at 1.52 Å, 1 Fe at 1.88 Å
O ×2 at 0.7694 0.8455 0.3842; neighbours 1 S at 1.52 Å, 1 Fe at 1.88 Å
O ×2 at 0.3844 0.6156 0.4605; neighbours 1 S at 1.52 Å, 1 Fe at 1.88 Å
O ×2 at 0.1167 0.8441 0.4782; neighbours 1 Fe at 1.63 Å
O ×2 at 0.6389 0.5222 0.3659; neighbours 1 Fe at 1.63 Å
O ×2 at 0.2730 0.6335 0.1561; neighbours 1 Fe at 1.63 Å
O ×2 at 0.2540 0.8601 0.2210; neighbours 1 O at 1.30 Å, 1 Fe at 2.11 Å
O ×2 at 0.0315 0.7783 0.6390; neighbours 1 O at 1.30 Å, 1 Fe at 2.11 Å
O ×2 at 0.3934 0.3608 0.1395; neighbours 1 O at 1.30 Å, 1 Fe at 2.11 Å
O ×2 at 0.3727 0.9023 0.3328; neighbours 2 O at 1.23–1.30 Å
O ×2 at 0.0387 0.6666 0.5695; neighbours 2 O at 1.23–1.30 Å
O ×2 at 0.4692 0.4302 0.0969; neighbours 2 O at 1.23–1.30 Å
O ×2 at 0.0142 0.0433 0.1195; neighbours 2 O at 1.43 Å
O ×2 at 0.8922 0.8810 0.9240; neighbours 2 O at 1.43 Å
O ×2 at 0.9714 0.0766 0.9570; neighbours 2 O at 1.43 Å
O ×2 at 0.5117 0.9032 0.0147; neighbours 2 O at 1.42 Å
O ×2 at 0.5019 0.9858 0.8894; neighbours 2 O at 1.42 Å
O ×2 at 0.6092 0.1108 0.0970; neighbours 2 O at 1.42 Å
O ×2 at 0.5165 0.9902 0.6167; neighbours 1 O at 1.23 Å
O ×2 at 0.9004 0.3840 0.3736; neighbours 1 O at 1.23 Å
O ×2 at 0.5273 0.6269 0.0106; neighbours 1 O at 1.23 Å
Volume 161.5 Å³ per formula unit, formation energy -141 kcal/mol

NdDyIn2
Space group Fm-3m (No. 225), 16 atoms in the conventional cell
Cell: a = 7.532 Å
Nd ×4 at 0.5000 0.0000 0.5000; neighbours 8 In at 3.26 Å, 6 Dy at 3.77 Å
Dy ×4 at 0.5000 0.0000 0.0000; neighbours 8 In at 3.26 Å, 6 Nd at 3.77 Å
In ×8 at 0.2500 0.7500 0.7500; neighbours 4 Nd at 3.26 Å, 4 Dy at 3.26 Å
Volume 106.8 Å³ per formula unit, formation energy -56 kcal/mol

Na21Mg10Ta2P15S3O72
Space group P1 (No. 1), 123 atoms in the conventional cell
Cell: a = 8.862 Å, b = 8.862 Å, c = 21.324 Å, α = 90.11 °, β = 90.03 °, γ = 119.99 °
Na: neighbours 6 to 9 O at 2.27–3.04 Å
Mg: neighbours 6 O at 1.97–2.38 Å
Ta: neighbours 6 O at 1.92–1.99 Å
P: neighbours 4 O at 1.50–1.62 Å
S: neighbours 4 O at 1.44–1.49 Å
O: neighbours 0 to 1 P at 1.50–1.62 Å, 0 to 1 Mg at 1.97–2.38 Å, 1 to 3 Na at 2.27–3.04 Å, 0 to 1 S at 1.44–1.49 Å, 0 to 1 Ta at 1.92–1.99 Å
Volume 1450.5 Å³ per formula unit, formation energy -7542 kcal/mol

LiMg6B
Space group Amm2 (No. 38), 16 atoms in the conventional cell
Cell: a = 3.365 Å, b = 8.952 Å, c = 10.352 Å
Li ×2 at 0.0000 0.5000 0.3748; neighbours 2 B at 2.31 Å, 8 Mg at 2.67–3.08 Å
Mg ×4 at 0.0000 0.3323 0.1154; neighbours 2 B at 2.51 Å, 10 Mg at 3.00–3.42 Å, 1 Li at 3.08 Å
Mg ×2 at 0.0000 0.5000 0.8472; neighbours 10 Mg at 2.94–3.36 Å
Mg ×4 at 0.5000 0.2313 0.8585; neighbours 1 B at 2.50 Å, 2 Li at 2.67 Å, 9 Mg at 2.94–3.36 Å
Mg ×2 at 0.5000 0.5000 0.6078; neighbours 2 Li at 2.94 Å, 10 Mg at 3.00–3.42 Å
B ×2 at 0.5000 0.5000 0.2224; neighbours 2 Li at 2.31 Å, 6 Mg at 2.50 Å
Volume 155.9 Å³ per formula unit, formation energy 35 kcal/mol

NaSnCAsO7
Space group P-1 (No. 2), 22 atoms in the conventional cell
Cell: a = 4.961 Å, b = 6.539 Å, c = 9.231 Å, α = 88.88 °, β = 88.15 °, γ = 85.56 °
Na ×2 at 0.4574 0.2470 0.3838; neighbours 5 O at 2.33–2.76 Å
Sn ×2 at 0.2660 0.7535 0.1696; neighbours 6 O at 2.00–2.09 Å
As ×2 at 0.2110 0.2581 0.0718; neighbours 4 O at 1.67 Å
C ×2 at 0.0867 0.7735 0.4255; neighbours 3 O at 1.23–1.34 Å
O ×2 at 0.9987 0.2271 0.4483; neighbours 1 C at 1.23 Å, 2 Na at 2.35–2.76 Å
O ×2 at 0.3500 0.7390 0.3897; neighbours 1 C at 1.34 Å, 1 Sn at 2.09 Å, 1 Na at 2.33 Å
O ×2 at 0.9391 0.8074 0.3110; neighbours 1 C at 1.31 Å, 1 Sn at 2.06 Å
O ×2 at 0.2235 0.4457 0.1915; neighbours 1 As at 1.67 Å, 1 Sn at 2.05 Å, 1 Na at 2.45 Å
O ×2 at 0.3523 0.0544 0.1619; neighbours 1 As at 1.68 Å, 1 Sn at 2.04 Å, 1 Na at 2.51 Å
O ×2 at 0.6351 0.6793 0.0848; neighbours 1 As at 1.67 Å, 1 Sn at 2.00 Å
O ×2 at 0.8914 0.2216 0.0300; neighbours 1 As at 1.68 Å, 1 Sn at 2.02 Å
Volume 149.2 Å³ per formula unit, formation energy -435 kcal/mol

Sm2Cr2Fe15C2
Space group C2/m (No. 12), 42 atoms in the conventional cell
Cell: a = 9.662 Å, b = 8.642 Å, c = 6.506 Å, β = 98.30 °
Sm ×4 at 0.3466 0.0000 0.1626; neighbours 2 C at 2.52 Å, 18 Fe at 3.04–3.36 Å, 1 Cr at 3.18 Å, 2 Sm at 3.88–4.93 Å
Cr ×4 at 0.0869 0.0000 0.4131; neighbours 1 Cr at 2.16 Å, 12 Fe at 2.69–2.76 Å, 1 Sm at 3.18 Å
Fe ×4 at 0.5000 0.2060 0.5000; neighbours 8 Fe at 2.45–2.62 Å, 2 Cr at 2.76 Å, 2 Sm at 3.04 Å
Fe ×8 at 0.6423 0.6429 0.7849; neighbours 1 C at 1.86 Å, 8 Fe at 2.44–2.68 Å, 2 Cr at 2.70 Å, 2 Sm at 3.11–3.17 Å
Fe ×8 at 0.4021 0.7455 0.8409; neighbours 1 C at 1.92 Å, 8 Fe at 2.48–2.68 Å, 1 Cr at 2.70 Å, 3 Sm at 3.14–3.28 Å
Fe ×4 at 0.6572 0.0000 0.3506; neighbours 8 Fe at 2.48–2.62 Å, 1 Cr at 2.72 Å, 3 Sm at 3.07–3.33 Å
Fe ×2 at 0.0000 0.0000 0.0000; neighbours 8 Fe at 2.44–2.49 Å, 2 Cr at 2.70 Å, 2 Sm at 3.36 Å
Fe ×4 at 0.2500 0.7500 0.5000; neighbours 8 Fe at 2.44–2.48 Å, 2 Cr at 2.69 Å, 2 Sm at 3.31 Å
C ×4 at 0.7500 0.7500 0.0000; neighbours 4 Fe at 1.86–1.92 Å, 2 Sm at 2.52 Å
Volume 268.8 Å³ per formula unit, formation energy 6 kcal/mol